Crystal structures (computed, from a machine-learned potential, ±0.05 eV per atom)

BaCuSi2O6
Space group I4_1/acd (No. 142), 160 atoms in the conventional cell, origin choice 2
Cell: a = 9.932 Å, c = 21.988 Å
Ba ×16 at 0.7497 0.5000 0.7500; neighbours 12 O at 2.79–3.45 Å
Cu ×16 at 0.0000 0.7500 0.6880; neighbours 4 O at 1.93 Å
Si ×32 at 0.7756 0.2551 0.6251; neighbours 4 O at 1.60–1.65 Å
O ×16 at 0.8425 0.4075 0.6250; neighbours 2 Si at 1.65 Å, 2 Ba at 3.04 Å
O ×32 at 0.0111 0.5563 0.5627; neighbours 1 Si at 1.60 Å, 1 Cu at 1.93 Å, 2 Ba at 2.80–2.99 Å
O ×16 at 0.8981 0.1481 0.6250; neighbours 2 Si at 1.62 Å, 2 Ba at 3.45 Å
O ×32 at 0.8063 0.2616 0.9373; neighbours 1 Si at 1.60 Å, 1 Cu at 1.93 Å, 2 Ba at 2.79–3.00 Å
Volume 135.6 Å³ per formula unit, formation energy -28.25 eV per formula unit

---

RbC2N3
Space group Pbcm (No. 57), 24 atoms in the conventional cell
Cell: a = 8.547 Å, b = 6.518 Å, c = 7.468 Å
Rb ×4 at 0.6815 0.2500 0.0000; neighbours 8 N at 2.93–3.11 Å
C ×4 at 0.0694 0.3630 0.2500; neighbours 2 N at 1.17–1.31 Å
C ×4 at 0.6831 0.7643 0.7500; neighbours 2 N at 1.17–1.30 Å
N ×4 at 0.9329 0.3580 0.2500; neighbours 1 C at 1.17 Å, 2 Rb at 2.93 Å
N ×4 at 0.2216 0.3918 0.2500; neighbours 2 C at 1.30 Å, 2 Rb at 3.10 Å
N ×4 at 0.4154 0.1099 0.2500; neighbours 1 C at 1.17 Å, 4 Rb at 3.08–3.11 Å
Volume 104.0 Å³ per formula unit, formation energy -0.35 eV per formula unit